# Relaxed crystal structure (computed, from a machine-learned potential, ±0.03 eV per atom)

### CsCu3GeSe4
Space group P-43m (No. 215), 9 atoms in the conventional cell
Cell: a = 6.309 Å
Cs ×1 at 0.0000 0.0000 0.0000; neighbours 4 Se at 3.16 Å
Cu ×3 at 0.5000 0.0000 0.5000; neighbours 4 Se at 2.62 Å
Ge ×1 at 0.5000 0.5000 0.5000; neighbours 4 Se at 2.30 Å
Se ×4 at 0.7105 0.7105 0.7105; neighbours 1 Ge at 2.30 Å, 3 Cu at 2.62 Å, 1 Cs at 3.16 Å
Volume 251.1 Å³ per formula unit, formation energy −3.33 eV per formula unit

---

# Relaxed crystal structure (±0.05 eV/atom)

Cs2CuH8Se2O12
Space group P2_1/c (No. 14), 50 atoms in the conventional cell
Cell: a = 7.397 Å, b = 7.880 Å, c = 11.911 Å, β = 110.23 °
Cs ×4 at 0.2870 0.8853 0.2422; neighbours 12 O at 3.15–3.86 Å
Cu ×2 at 0.0000 0.5000 0.0000; neighbours 6 O at 1.96–2.39 Å
H ×4 at 0.1891 0.4556 0.2209; neighbours 1 O at 0.99 Å
H ×4 at 0.2702 0.3416 0.1381; neighbours 1 O at 0.98 Å
H ×4 at 0.1666 0.8455 0.9332; neighbours 1 O at 0.97 Å
H ×4 at 0.3209 0.7262 0.0166; neighbours 1 O at 0.98 Å
Se ×4 at 0.2659 0.2902 0.4307; neighbours 4 O at 1.63–1.65 Å
O ×4 at 0.4365 0.2293 0.3825; neighbours 1 Se at 1.63 Å, 2 Cs at 3.16 Å
O ×4 at 0.6540 0.6739 0.4253; neighbours 1 Se at 1.63 Å, 2 Cs at 3.15–3.29 Å
O ×4 at 0.8409 0.9591 0.1435; neighbours 1 Se at 1.64 Å, 2 Cs at 3.15–3.86 Å
O ×4 at 0.8983 0.6380 0.1031; neighbours 1 Se at 1.65 Å, 1 Cu at 1.97 Å, 2 Cs at 3.31–3.39 Å
O ×4 at 0.2188 0.4542 0.1463; neighbours 2 H at 0.98 Å, 1 Cu at 1.96 Å, 2 Cs at 3.47–3.56 Å
O ×4 at 0.1838 0.7333 0.9697; neighbours 2 H at 0.97 Å, 1 Cu at 2.39 Å, 2 Cs at 3.20–3.29 Å
Volume 325.7 Å³ per formula unit, formation energy -1.226 eV/atom